# Crystal structures (computed, ±0.05 eV/atom)

### KHg3
Space group P6_3/mmc (No. 194), 8 atoms in the conventional cell
Cell: a = 6.986 Å, c = 5.286 Å
K ×2 at 0.6667 0.3333 0.2500
Hg ×6 at 0.3093 0.1547 0.7500
Volume 111.7 Å³ per formula unit, formation energy −0.189 eV/atom

---

### K7Hg31
Space group P-6m2 (No. 187), 38 atoms in the conventional cell
Cell: a = 10.553 Å, c = 10.218 Å
K ×1 at 0.0000 0.0000 0.5000
K ×1 at 0.3333 0.6667 0.5000
K ×3 at 0.1650 0.3301 0.0000
K ×2 at 0.6667 0.3333 0.3045
Hg ×6 at 0.3925 0.3368 0.5000
Hg ×6 at 0.1743 0.3486 0.3261
Hg ×6 at 0.8517 0.7034 0.2400
Hg ×6 at 0.4940 0.9881 0.1822
Hg ×2 at 0.0000 0.0000 0.1444
Hg ×2 at 0.3333 0.6667 0.1532
Hg ×3 at 0.7644 0.5288 0.0000
Volume 985.5 Å³ per formula unit, formation energy −0.173 eV/atom

---

### KHg6
Space group Pnma (No. 62), 28 atoms in the conventional cell
Cell: a = 13.308 Å, b = 5.120 Å, c = 10.458 Å
K ×4 at 0.3207 0.2500 0.1295
Hg ×4 at 0.0433 0.2500 0.1379
Hg ×4 at 0.0955 0.2500 0.8610
Hg ×4 at 0.1361 0.2500 0.3920
Hg ×4 at 0.3053 0.2500 0.7686
Hg ×4 at 0.3418 0.2500 0.4963
Hg ×4 at 0.5051 0.2500 0.8905
Volume 178.1 Å³ per formula unit, formation energy −0.152 eV/atom

---

### KHg2
Space group Imma (No. 74), 12 atoms in the conventional cell
Cell: a = 5.142 Å, b = 7.926 Å, c = 8.701 Å
K ×4 at 0.0000 0.7500 0.9503
Hg ×8 at 0.5000 0.4431 0.8366
Volume 88.7 Å³ per formula unit, formation energy −0.250 eV/atom

---

### KHg3
Space group Pm-3m (No. 221), 4 atoms in the conventional cell
Cell: a = 4.819 Å
K ×1 at 0.5000 0.5000 0.5000
Hg ×3 at 0.5000 0.0000 0.0000
Volume 111.9 Å³ per formula unit, formation energy −0.159 eV/atom

---

### K3Hg
Space group I4/mmm (No. 139), 8 atoms in the conventional cell
Cell: a = 5.852 Å, c = 10.922 Å
K ×4 at 0.5000 0.0000 0.7500
K ×2 at 0.5000 0.5000 0.0000
Hg ×2 at 0.0000 0.0000 0.0000
Volume 187.0 Å³ per formula unit, formation energy −0.018 eV/atom

---

### K2Hg7
Space group P-3m1 (No. 164), 9 atoms in the conventional cell
Cell: a = 6.658 Å, c = 6.355 Å
K ×2 at 0.3333 0.6667 0.8461
Hg ×6 at 0.1806 0.3613 0.3318
Hg ×1 at 0.0000 0.0000 0.0000
Volume 244.0 Å³ per formula unit, formation energy −0.209 eV/atom

---

### KHg
Space group P-1 (No. 2), 8 atoms in the conventional cell
Cell: a = 6.516 Å, b = 6.654 Å, c = 6.949 Å, α = 105.23 °, β = 102.30 °, γ = 93.18 °
K ×2 at 0.3311 0.2001 0.8526
K ×2 at 0.7520 0.3400 0.5273
Hg ×2 at 0.1153 0.6962 0.9548
Hg ×2 at 0.8014 0.8974 0.7068
Volume 70.5 Å³ per formula unit, formation energy −0.211 eV/atom